Crystal structure (computed, from a machine-learned potential, ±0.7 kcal/mol per atom)

### Mg3S2O10
Space group P4_32_12 (No. 96), 60 atoms in the conventional cell
Cell: a = 7.423 Å, c = 12.991 Å
Mg ×4; neighbours 6 O at 2.02–2.09 Å
Mg ×8; neighbours 6 O at 1.98–2.23 Å
S ×8; neighbours 4 O at 1.45–1.49 Å
O ×8; neighbours 1 S at 1.45 Å, 1 Mg at 1.99 Å
O ×8; neighbours 1 S at 1.48 Å, 2 Mg at 2.09–2.23 Å
O ×8; neighbours 3 Mg at 2.02–2.08 Å
O ×8; neighbours 1 S at 1.49 Å, 2 Mg at 2.06–2.17 Å
O ×8; neighbours 1 S at 1.45 Å, 1 Mg at 1.98 Å
Volume 178.9 Å³ per formula unit, formation energy -712 kcal/mol

Crystal structures (±0.04 eV/atom)

### ThSO6
Space group Pnma (No. 62), 32 atoms in the conventional cell
Cell: a = 12.218 Å, b = 6.132 Å, c = 7.356 Å
Th ×4 at 0.0740 0.7500 0.8255; neighbours 8 O at 2.32–2.40 Å
S ×4 at 0.3554 0.7500 0.0430; neighbours 4 O at 1.46 Å
O ×4 at 0.4540 0.7500 0.9294; neighbours 1 S at 1.47 Å, 1 Th at 2.38 Å
O ×4 at 0.2584 0.7500 0.9261; neighbours 1 S at 1.46 Å, 1 Th at 2.37 Å
O ×8 at 0.3541 0.5541 0.1572; neighbours 1 S at 1.47 Å, 1 Th at 2.40 Å
O ×8 at 0.4494 0.4993 0.5603; neighbours 1 O at 1.52 Å, 2 Th at 2.32 Å
Volume 137.8 Å³ per formula unit, formation energy -2.297 eV/atom

---

### CaWO4
Space group Cmce (No. 64), 48 atoms in the conventional cell
Cell: a = 7.687 Å, b = 13.230 Å, c = 5.222 Å
Ca ×8 at 0.7500 0.1613 0.7500; neighbours 11 O at 2.37–2.96 Å
W ×8 at 0.5000 0.0922 0.2058; neighbours 7 O at 1.79–2.76 Å
O ×8 at 0.2500 0.8514 0.7500; neighbours 2 W at 2.07 Å, 3 Ca at 2.51–2.62 Å
O ×8 at 0.5000 0.3000 0.4993; neighbours 1 W at 1.79 Å, 4 Ca at 2.38–2.96 Å
O ×8 at 0.1485 0.0000 0.5000; neighbours 2 W at 1.99 Å, 2 Ca at 2.62 Å
O ×8 at 0.5000 0.4073 0.0507; neighbours 2 W at 1.80–2.76 Å, 2 Ca at 2.37 Å
Volume 66.4 Å³ per formula unit, formation energy -2.608 eV/atom